## Relaxed crystal structures (calculated, ±0.03 eV per atom)

AgCrHfS4
Space group Pnma (No. 62), 28 atoms in the conventional cell
Cell: a = 12.143 Å, b = 3.587 Å, c = 12.012 Å
Hf ×4 at 0.6650 0.2500 0.2031
Cr ×4 at 0.5992 0.2500 0.5759
Ag ×4 at 0.6298 0.7500 0.9145
S ×4 at 0.5517 0.7500 0.1187
S ×4 at 0.5328 0.2500 0.3831
S ×4 at 0.6945 0.2500 0.7579
S ×4 at 0.7198 0.7500 0.5275
Volume 130.8 Å³ per formula unit, formation energy -7.37 eV per formula unit

AgCrHfS4
Space group Pmc2_1 (No. 26), 28 atoms in the conventional cell
Cell: a = 3.575 Å, b = 13.002 Å, c = 11.265 Å
Hf ×2 at 0.5000 0.8600 0.9486
Hf ×2 at 0.5000 0.3388 0.9096
Cr ×2 at 0.0000 0.6361 0.0503
Cr ×2 at 0.0000 0.1541 0.0860
Ag ×2 at 0.5000 0.0686 0.7582
Ag ×2 at 0.0000 0.4276 0.2359
S ×2 at 0.0000 0.4621 0.9676
S ×2 at 0.5000 0.0352 0.0469
S ×2 at 0.5000 0.6696 0.9103
S ×2 at 0.0000 0.8134 0.0966
S ×2 at 0.0000 0.2026 0.8798
S ×2 at 0.5000 0.2743 0.1219
S ×2 at 0.0000 0.9018 0.7964
S ×2 at 0.5000 0.5969 0.1920
Volume 130.9 Å³ per formula unit, formation energy -7.43 eV per formula unit

AgCrHfS4
Space group Pmn2_1 (No. 31), 28 atoms in the conventional cell
Cell: a = 3.574 Å, b = 11.258 Å, c = 13.022 Å
Hf ×2 at 0.0000 0.7977 0.1145
Hf ×2 at 0.0000 0.8235 0.5869
Cr ×2 at 0.5000 0.6940 0.8908
Cr ×2 at 0.5000 0.6532 0.4049
Ag ×2 at 0.5000 0.5165 0.6893
Ag ×2 at 0.0000 0.9991 0.3275
S ×2 at 0.0000 0.6983 0.2884
S ×2 at 0.5000 0.7786 0.7153
S ×2 at 0.5000 0.6520 0.0688
S ×2 at 0.0000 0.8371 0.9248
S ×2 at 0.0000 0.6172 0.5251
S ×2 at 0.5000 0.8656 0.4552
S ×2 at 0.0000 0.5555 0.8505
S ×2 at 0.5000 0.9529 0.1579
Volume 131.0 Å³ per formula unit, formation energy -7.40 eV per formula unit


## Relaxed crystal structure (±0.7 kcal/mol per atom)

### AgCrHfS4
Space group P1 (No. 1), 28 atoms in the conventional cell
Cell: a = 6.317 Å, b = 7.212 Å, c = 12.219 Å, α = 82.00 °, β = 75.45 °, γ = 89.94 °
Hf ×1 at 0.6527 0.2977 0.2563
Hf ×1 at 0.3649 0.6925 0.7341
Hf ×1 at 0.7344 0.8762 0.0181
Hf ×1 at 0.8754 0.4248 0.7322
Cr ×1 at 0.2494 0.1264 0.9928
Cr ×1 at 0.1242 0.5643 0.2519
Cr ×1 at 0.8807 0.9422 0.7420
Cr ×1 at 0.0488 0.0193 0.4614
Ag ×1 at 0.5447 0.7763 0.3746
Ag ×1 at 0.4874 0.2409 0.5279
Ag ×1 at 0.3082 0.6199 0.9994
Ag ×1 at 0.7114 0.4048 0.9998
S ×1 at 0.0325 0.3434 0.1124
S ×1 at 0.9701 0.6745 0.8614
S ×1 at 0.0307 0.8606 0.1142
S ×1 at 0.9803 0.1427 0.8702
S ×1 at 0.8214 0.1965 0.6112
S ×1 at 0.1678 0.7615 0.3828
S ×1 at 0.7581 0.7262 0.6310
S ×1 at 0.2510 0.2938 0.3578
S ×1 at 0.7669 0.0439 0.3717
S ×1 at 0.2360 0.9558 0.6173
S ×1 at 0.7757 0.5068 0.3686
S ×1 at 0.2483 0.4859 0.6206
S ×1 at 0.4942 0.9220 0.8674
S ×1 at 0.4932 0.0980 0.1168
S ×1 at 0.4704 0.3890 0.8513
S ×1 at 0.5212 0.6141 0.1547
Volume 133.3 Å³ per formula unit, formation energy -155 kcal/mol


## Relaxed crystal structures (±5 kJ/mol per atom)

HfIr2Al
Space group I4/mmm (No. 139), 8 atoms in the conventional cell
Cell: a = 4.210 Å, c = 6.934 Å
Hf ×2 at 0.5000 0.5000 0.5000
Al ×2 at 0.0000 0.0000 0.5000
Ir ×4 at 0.0000 0.5000 0.2500
Volume 61.4 Å³ per formula unit, formation energy -384 kJ/mol

Mg16HfAl12
Space group R3m (No. 160), 87 atoms in the conventional cell
Cell: a = 14.982 Å, c = 8.766 Å
Hf ×3 at 0.6667 0.3333 0.9627
Mg ×9 at 0.5507 0.7754 0.1709
Mg ×3 at 0.0000 0.0000 0.9973
Mg ×9 at 0.5597 0.7798 0.7842
Mg ×9 at 0.7311 0.8656 0.5497
Mg ×18 at 0.6932 0.9943 0.3054
Al ×9 at 0.7569 0.8784 0.0694
Al ×9 at 0.8790 0.9395 0.3163
Al ×18 at 0.5129 0.8448 0.4781
Volume 568.0 Å³ per formula unit, formation energy -120 kJ/mol
Same arrangement of atoms: Mg16LuAl12, Mg16ScAl12, Mg16TiAl12

Mg6HfAl
Space group Amm2 (No. 38), 16 atoms in the conventional cell
Cell: a = 4.900 Å, b = 6.300 Å, c = 11.004 Å
Hf ×2 at 0.0000 0.5000 0.1763
Mg ×4 at 0.5000 0.2536 0.0828
Mg ×2 at 0.5000 0.0000 0.3293
Mg ×4 at 0.0000 0.7477 0.4201
Mg ×2 at 0.0000 0.0000 0.1672
Al ×2 at 0.5000 0.5000 0.3213
Volume 169.9 Å³ per formula unit, formation energy 37 kJ/mol


## Crystal structures of Mg6HfAl (±1.2 kcal/mol)

A) Amm2, 169.9 Å³ per formula unit, energy above the lowest 0.6 kcal/mol; a = 4.900 Å, b = 6.300 Å, c = 11.004 Å
   Hf (0.000, 0.500, 0.176): 2 Al at 2.92 Å, 10 Mg at 3.08–3.24 Å
   Mg (0.500, 0.254, 0.083): 8 Mg at 3.04–3.20 Å, 1 Al at 3.05 Å, 2 Hf at 3.08 Å
   Mg (0.500, 0.000, 0.329): 10 Mg at 3.03–3.19 Å, 2 Al at 3.15 Å
   Mg (0.000, 0.748, 0.420): 8 Mg at 3.04–3.20 Å, 2 Al at 3.10 Å, 2 Hf at 3.10–3.24 Å
   Mg (0.000, 0.000, 0.167): 10 Mg at 3.03–3.20 Å, 2 Hf at 3.15 Å
   Al (0.500, 0.500, 0.321): 2 Hf at 2.92 Å, 8 Mg at 3.05–3.15 Å

B) Amm2, 168.4 Å³ per formula unit, energy above the lowest 0.0 kcal/mol; a = 4.990 Å, b = 6.046 Å, c = 11.167 Å
   Hf (0.000, 0.500, 0.175): 2 Al at 3.02 Å, 10 Mg at 3.04–3.20 Å
   Mg (0.000, 0.250, 0.422): 8 Mg at 3.02–3.12 Å, 2 Al at 3.13–3.22 Å, 2 Hf at 3.15–3.20 Å
   Mg (0.500, 0.744, 0.080): 8 Mg at 2.96–3.24 Å, 2 Hf at 3.08 Å, 2 Al at 3.09 Å
   Mg (0.500, 0.000, 0.322): 10 Mg at 3.02–3.24 Å, 2 Al at 3.03 Å
   Mg (0.500, 0.500, 0.330): 10 Mg at 3.02–3.19 Å, 2 Hf at 3.04 Å
   Al (0.000, 0.000, 0.168): 2 Hf at 3.02 Å, 10 Mg at 3.03–3.22 Å


## Crystal structures of Na3AlHfSiP2O12 (±3 kcal/mol)

A) Cc, 246.3 Å³ per formula unit, energy above the lowest 0.0 kcal/mol; a = 15.363 Å, b = 8.702 Å, c = 9.107 Å, β = 126.0 °
   Na: 6 to 8 O at 2.29–2.95 Å
   Hf: 6 O at 1.99–2.14 Å
   Al: 5 O at 1.74–2.00 Å
   Si: 4 O at 1.61 Å
   P: 4 O at 1.51–1.56 Å
   O: 0 to 1 Si at 1.61 Å, 0 to 1 Al at 1.74–2.00 Å, 1 to 3 Na at 2.29–2.95 Å, 0 to 1 P at 1.51–1.56 Å, 0 to 1 Hf at 1.99–2.14 Å
B) Cc, 241.1 Å³ per formula unit, energy above the lowest 3.5 kcal/mol; a = 15.240 Å, b = 8.764 Å, c = 21.662 Å, β = 90.0 °
   Na: 6 to 8 O at 2.26–3.03 Å
   Hf: 6 O at 1.96–2.14 Å
   Al: 6 O at 1.85–2.11 Å
   Si: 4 O at 1.61–1.66 Å
   P: 4 O at 1.51–1.56 Å
   O: 0 to 1 P at 1.51–1.56 Å, 0 to 1 Al at 1.85–2.11 Å, 0 to 3 Na at 2.26–3.03 Å, 0 to 1 Si at 1.61–1.66 Å, 0 to 1 Hf at 1.96–2.14 Å


## Relaxed crystal structures (±0.05 eV/atom)

### HfNi2Al
Space group Fm-3m (No. 225), 16 atoms in the conventional cell
Cell: a = 6.058 Å
Hf ×4 at 0.0000 0.5000 0.0000; neighbours 8 Ni at 2.62 Å, 6 Al at 3.03 Å, 12 Hf at 4.28 Å
Al ×4 at 0.5000 0.0000 0.5000; neighbours 8 Ni at 2.62 Å, 6 Hf at 3.03 Å
Ni ×8 at 0.7500 0.2500 0.7500; neighbours 4 Hf at 2.62 Å, 4 Al at 2.62 Å, 6 Ni at 3.03 Å
Volume 55.6 Å³ per formula unit, formation energy -0.656 eV/atom
Same arrangement of atoms: TmTaRu2, LuRh2Sb, YPt2Cd

---

### Hf6Os7Al16
Space group Fm-3m (No. 225), 116 atoms in the conventional cell
Cell: a = 12.244 Å
Hf ×24 at 0.7916 0.0000 0.0000; neighbours 8 Al at 2.88–2.95 Å, 5 Os at 3.10–3.57 Å, 4 Hf at 3.61 Å
Al ×32 at 0.3366 0.8366 0.3366; neighbours 3 Os at 2.50 Å, 6 Al at 2.76–3.00 Å, 3 Hf at 2.88 Å
Al ×32 at 0.6199 0.1199 0.1199; neighbours 4 Os at 2.54–2.69 Å, 6 Al at 2.76–2.94 Å, 3 Hf at 2.95 Å
Os ×4 at 0.5000 0.5000 0.5000; neighbours 8 Al at 2.54 Å, 6 Hf at 3.57 Å
Os ×24 at 0.0000 0.7500 0.2500; neighbours 8 Al at 2.50–2.69 Å, 4 Hf at 3.10 Å
Volume 458.8 Å³ per formula unit, formation energy -0.542 eV/atom
Same arrangement of atoms: Zr6Ru7Al16, Sc6Ni16Ge7, Zr6Fe16Si7, Zr6Co16Ge7


## Crystal structures of Mg14HfAl (±10 kJ/mol)

A) P-6m2, 350.9 Å³ per formula unit, relative energy 29.5 kJ/mol; a = 6.330 Å, c = 10.111 Å
   Hf: 12 Mg at 3.10–3.17 Å
   Mg: 10 to 12 Mg at 3.07–3.26 Å, 0 to 2 Al at 3.07–3.17 Å, 0 to 2 Hf at 3.10–3.17 Å
   Al: 12 Mg at 3.07–3.17 Å

B) Amm2, 349.1 Å³ per formula unit, relative energy 0.0 kJ/mol; a = 10.187 Å, b = 6.193 Å, c = 11.069 Å
   Hf: 10 Mg at 3.08–3.19 Å, 2 Al at 3.10 Å
   Mg: 8 to 12 Mg at 3.06–3.21 Å, 0 to 2 Al at 3.06–3.22 Å, 0 to 2 Hf at 3.08–3.19 Å
   Al: 10 Mg at 3.06–3.22 Å, 2 Hf at 3.10 Å


## Crystal structures of HfFeAl (±0.5 kcal/mol)

A) Amm2, 46.6 Å³ per formula unit, relative energy 0.0 kcal/mol; a = 8.307 Å, b = 5.107 Å, c = 8.778 Å
   Hf (0.196, 0.000, 0.665): 5 Fe at 2.89–3.03 Å, 7 Al at 2.96–3.04 Å, 4 Hf at 3.12–3.25 Å
   Hf (0.322, 0.000, 0.330): 5 Al at 2.89–3.03 Å, 7 Fe at 2.91–3.04 Å, 4 Hf at 2.96–3.12 Å
   Al (0.260, 0.000, 0.006): 4 Fe at 2.51–2.57 Å, 2 Al at 2.65 Å, 6 Hf at 2.89–3.04 Å
   Al (0.000, 0.245, 0.411): 2 Fe at 2.49–2.59 Å, 4 Al at 2.50–2.65 Å, 6 Hf at 3.00–3.03 Å
   Fe (0.000, 0.000, 0.166): 6 Al at 2.49–2.59 Å, 6 Hf at 3.03 Å
   Fe (0.500, 0.761, 0.589): 4 Fe at 2.44–2.67 Å, 2 Al at 2.51 Å, 6 Hf at 2.89–2.97 Å
   Fe (0.500, 0.000, 0.831): 4 Fe at 2.45–2.63 Å, 2 Al at 2.52 Å, 6 Hf at 2.92–2.95 Å
B) Amm2, 46.6 Å³ per formula unit, relative energy 1.7 kcal/mol; a = 8.251 Å, b = 5.084 Å, c = 8.877 Å
   Hf (0.183, 0.500, 0.167): 7 Fe at 2.96–3.00 Å, 5 Al at 2.96–3.01 Å, 4 Hf at 3.02–3.10 Å
   Hf (0.298, 0.000, 0.337): 5 Fe at 2.85–3.05 Å, 7 Al at 2.88–3.07 Å, 4 Hf at 3.08–3.34 Å
   Al (0.000, 0.000, 0.167): 6 Fe at 2.53–2.57 Å, 6 Hf at 2.88–2.96 Å
   Al (0.500, 0.249, 0.083): 4 Al at 2.53–2.56 Å, 2 Fe at 2.57 Å, 6 Hf at 3.00–3.07 Å
   Al (0.500, 0.500, 0.334): 2 Fe at 2.55 Å, 4 Al at 2.55 Å, 6 Hf at 3.01–3.04 Å
   Fe (0.246, 0.500, 0.497): 2 Fe at 2.50 Å, 4 Al at 2.53–2.57 Å, 6 Hf at 2.94–3.05 Å
   Fe (0.000, 0.251, 0.415): 4 Fe at 2.50–2.55 Å, 2 Al at 2.54–2.57 Å, 6 Hf at 2.85–2.98 Å


## Relaxed crystal structures (±5 kJ/mol per atom)

### Hf5Al3C
Space group P6_3/mcm (No. 193), 18 atoms in the conventional cell
Cell: a = 8.071 Å, c = 5.709 Å
Hf ×6 at 0.0000 0.7758 0.7500
Hf ×4 at 0.6667 0.3333 0.5000
Al ×6 at 0.0000 0.4038 0.7500
C ×2 at 0.0000 0.0000 0.5000
Volume 161.1 Å³ per formula unit, formation energy -473 kJ/mol

---

### SiI3
Space group Pnma (No. 62), 32 atoms in the conventional cell
Cell: a = 13.503 Å, b = 12.320 Å, c = 7.776 Å
Si ×4 at 0.6002 0.7500 0.7749
Si ×4 at 0.6492 0.7500 0.0616
I ×8 at 0.0032 0.5866 0.7714
I ×4 at 0.9990 0.7500 0.2647
I ×4 at 0.2478 0.7500 0.9036
I ×8 at 0.2538 0.0871 0.8863
Volume 161.7 Å³ per formula unit, formation energy -159 kJ/mol

---

### Y12Al7Si
Space group I4/mcm (No. 140), 80 atoms in the conventional cell
Cell: a = 11.659 Å, c = 15.176 Å
Y ×8 at 0.5000 0.0000 0.1466
Y ×32 at 0.0645 0.2009 0.6375
Y ×8 at 0.6711 0.1711 0.0000
Al ×8 at 0.1189 0.6189 0.0000
Al ×4 at 0.0000 0.0000 0.5000
Al ×16 at 0.6784 0.1784 0.2021
Si ×4 at 0.5000 0.5000 0.2500
Volume 515.7 Å³ per formula unit, formation energy -915 kJ/mol

---

### CdCu3NiSe4
Space group P-43m (No. 215), 9 atoms in the conventional cell
Cell: a = 5.707 Å
Cd ×1 at 0.5000 0.5000 0.5000
Cu ×3 at 0.0000 0.5000 0.0000
Ni ×1 at 0.0000 0.0000 0.0000
Se ×4 at 0.2376 0.2376 0.2376
Volume 185.9 Å³ per formula unit, formation energy -211 kJ/mol

---

### Rb
Space group P4_132 (No. 213), 20 atoms in the conventional cell
Cell: a = 12.002 Å
Rb ×12 at 0.3750 0.2019 0.5481
Rb ×8 at 0.5610 0.5610 0.5610
Volume 86.4 Å³ per formula unit, formation energy 2 kJ/mol

---

### SrGeO3
Space group P-1 (No. 2), 60 atoms in the conventional cell
Cell: a = 8.622 Å, b = 9.902 Å, c = 11.131 Å, α = 73.90 °, β = 89.94 °, γ = 77.96 °
Sr ×2 at 0.6000 0.6492 0.5151
Sr ×2 at 0.7488 0.0022 0.5093
Sr ×2 at 0.9153 0.3507 0.3368
Sr ×2 at 0.9251 0.3423 0.9859
Sr ×2 at 0.5676 0.6481 0.1563
Sr ×2 at 0.2517 0.0019 0.9888
Ge ×2 at 0.2448 0.7048 0.2891
Ge ×2 at 0.8992 0.7038 0.3594
Ge ×2 at 0.7401 0.7033 0.8612
Ge ×2 at 0.6062 0.2910 0.2163
Ge ×2 at 0.5033 0.9953 0.7508
Ge ×2 at 0.0030 0.9934 0.2514
O ×2 at 0.4105 0.3903 0.1566
O ×2 at 0.2558 0.7398 0.1290
O ×2 at 0.7315 0.3969 0.1406
O ×2 at 0.2279 0.3977 0.6701
O ×2 at 0.8149 0.1288 0.6749
O ×2 at 0.0457 0.9131 0.6411
O ×2 at 0.6847 0.8686 0.7407
O ×2 at 0.0972 0.6068 0.3531
O ×2 at 0.0055 0.0845 0.0969
O ×2 at 0.4573 0.0859 0.5964
O ×2 at 0.5780 0.3968 0.6353
O ×2 at 0.7502 0.7394 0.0036
O ×2 at 0.0805 0.4032 0.1553
O ×2 at 0.3767 0.8735 0.8219
O ×2 at 0.6314 0.2629 0.3757
O ×2 at 0.1171 0.1323 0.7610
O ×2 at 0.8669 0.7396 0.5015
O ×2 at 0.4959 0.9130 0.1399
Volume 74.3 Å³ per formula unit, formation energy -1289 kJ/mol


## Relaxed crystal structures (±0.07 eV/atom)

### BaHf12As18
Space group P1 (No. 1), 62 atoms in the conventional cell
Cell: a = 10.224 Å, b = 10.243 Å, c = 15.143 Å, α = 94.39 °, β = 99.11 °, γ = 119.55 °
Ba: neighbours 8 to 9 As at 3.01–4.01 Å, 8 to 11 Hf at 3.75–4.87 Å
Hf: neighbours 6 to 8 As at 2.54–3.64 Å, 4 to 9 Hf at 3.10–4.37 Å, 0 to 2 Ba at 3.75–4.87 Å
As: neighbours 0 to 3 As at 2.44–2.84 Å, 3 to 6 Hf at 2.54–3.64 Å, 0 to 1 Ba at 3.01–4.01 Å
Volume 669.9 Å³ per formula unit, formation energy -0.777 eV/atom

---

### Na2ScNbSi2SO12
Space group Cc (No. 9), 76 atoms in the conventional cell
Cell: a = 15.368 Å, b = 8.900 Å, c = 8.977 Å, β = 125.21 °
Na ×4 at 0.1794 0.0498 0.7526
Na ×4 at 0.7615 0.7589 0.4934
Sc ×4 at 0.6026 0.7453 0.0661
Nb ×4 at 0.3901 0.2488 0.9342
Si ×4 at 0.4997 0.4569 0.7628
Si ×4 at 0.8535 0.3991 0.7454
S ×4 at 0.1465 0.3942 0.7526
O ×4 at 0.1623 0.3513 0.9210
O ×4 at 0.0800 0.0479 0.9446
O ×4 at 0.9699 0.3491 0.8998
O ×4 at 0.8369 0.6347 0.0461
O ×4 at 0.9335 0.9156 0.0927
O ×4 at 0.0426 0.6597 0.0915
O ×4 at 0.7613 0.6747 0.2526
O ×4 at 0.5705 0.6519 0.2326
O ×4 at 0.1592 0.4459 0.2457
O ×4 at 0.2271 0.3134 0.7378
O ×4 at 0.4115 0.3621 0.7711
O ×4 at 0.8447 0.5849 0.7575
Volume 250.8 Å³ per formula unit, formation energy -2.705 eV/atom

---

### Pa3Nb
Space group P6_3/mmc (No. 194), 8 atoms in the conventional cell
Cell: a = 6.238 Å, c = 5.616 Å
Pa ×6 at 0.3470 0.1735 0.7500
Nb ×2 at 0.6667 0.3333 0.2500
Volume 94.6 Å³ per formula unit, formation energy 0.177 eV/atom

---

### SrMg14Mn
Space group P-6m2 (No. 187), 16 atoms in the conventional cell
Cell: a = 6.528 Å, c = 10.387 Å
Sr ×1 at 0.0000 0.0000 0.5000
Mg ×3 at 0.9933 0.4966 0.0000
Mg ×3 at 0.0145 0.5072 0.5000
Mg ×6 at 0.1671 0.8329 0.2339
Mg ×2 at 0.6667 0.3333 0.2603
Mn ×1 at 0.0000 0.0000 0.0000
Volume 383.3 Å³ per formula unit, formation energy 0.076 eV/atom